# CuAu2Zn polymorphs (computed, from a machine-learned potential, ±3 kJ/mol)

1) Fm-3m, 58.7 Å³ per formula unit, energy above the lowest 0.0 kJ/mol
   Zn: 8 Au at 2.67 Å, 6 Cu at 3.09 Å
   Cu: 8 Au at 2.67 Å, 6 Zn at 3.09 Å
   Au: 4 Zn at 2.67 Å, 4 Cu at 2.67 Å, 6 Au at 3.09 Å
2) P2/m, 58.9 Å³ per formula unit, energy above the lowest 4.9 kJ/mol
   Zn: 8 Au at 2.68–2.73 Å, 3 Zn at 2.86–2.92 Å
   Cu: 3 Cu at 2.61–2.92 Å, 8 Au at 2.68–2.69 Å
   Au: 6 Cu at 2.68–2.69 Å, 2 Zn at 2.68 Å, 5 Au at 2.89–3.11 Å
   Au: 2 Cu at 2.68 Å, 6 Zn at 2.69–2.73 Å, 5 Au at 2.92–3.15 Å

* * *

# ZnAu2C4N4 polymorphs (±7 kJ/mol)

a) P6_222, 211.3 Å³ per formula unit, energy above the lowest 0.0 kJ/mol
   Zn: 4 N at 1.96 Å
   Au: 2 C at 1.98 Å, 2 Au at 3.06–3.13 Å
   C: 1 N at 1.16 Å, 1 Au at 1.98 Å
   C: 1 N at 1.16 Å, 1 Au at 1.98 Å
   N: 1 C at 1.16 Å, 1 Zn at 1.97 Å
   N: 1 C at 1.16 Å, 1 Zn at 1.96 Å
b) P6_422, 211.2 Å³ per formula unit, energy above the lowest 0.0 kJ/mol
   Zn: 4 N at 1.96 Å
   Au: 2 C at 1.98 Å, 2 Au at 3.05–3.13 Å
   C: 1 N at 1.16 Å, 1 Au at 1.98 Å
   C: 1 N at 1.16 Å, 1 Au at 1.98 Å
   N: 1 C at 1.16 Å, 1 Zn at 1.97 Å
   N: 1 C at 1.16 Å, 1 Zn at 1.96 Å

* * *

# Zr2Au2In polymorphs (±7 meV/atom)

1) P4/mbm, 100.2 Å³ per formula unit, energy above the lowest 45 meV/atom
   Zr: 6 Au at 2.77–2.90 Å, 4 In at 3.30 Å, 7 Zr at 3.59–3.89 Å
   In: 4 Au at 2.91 Å, 8 Zr at 3.30 Å
   Au: 1 Au at 2.71 Å, 6 Zr at 2.77–2.90 Å, 2 In at 2.91 Å
2) P4_2/mnm, 98.9 Å³ per formula unit, energy above the lowest 0 meV/atom
   Zr: 6 Au at 2.77–2.94 Å, 7 Zr at 3.14–4.27 Å, 4 In at 3.36 Å
   Zr: 6 Au at 2.78–2.88 Å, 4 In at 3.23 Å, 7 Zr at 3.55–4.27 Å
   In: 4 Au at 2.96 Å, 8 Zr at 3.23–3.36 Å, 2 In at 3.52 Å
   Au: 2 Au at 2.74–2.89 Å, 6 Zr at 2.77–2.94 Å, 2 In at 2.96 Å

* * *

# AX3B2 (P6/mmm), formation energy in eV/atom (±0.05 eV/atom)

A \ X,Co,Rh,Ir
La,,-0.661,-0.595
Ce,,-0.716,-0.660
Pr,,-0.692,-0.633
Sm,-0.418,-0.705,
Gd,-0.428,-0.704,
Er,-0.476,-0.721,-0.660

* * *

# Crystal structures (±1.2 kcal/mol per atom)

### Bi24B2O39
Space group P1 (No. 1), 65 atoms in the conventional cell
Cell: a = 8.571 Å, b = 8.837 Å, c = 14.096 Å, α = 90.09 °, β = 90.93 °, γ = 109.77 °
Bi: neighbours 4 to 6 O at 2.06–2.92 Å
B: neighbours 4 O at 1.48–1.54 Å
O: neighbours 1 to 5 Bi at 2.06–2.92 Å, 0 to 1 B at 1.48–1.54 Å
Volume 1004.6 Å³ per formula unit, formation energy -1924 kcal/mol

### BiB3O6
Space group Pca2_1 (No. 29), 40 atoms in the conventional cell
Cell: a = 18.370 Å, b = 4.427 Å, c = 4.262 Å
Bi ×4 at 0.6620 0.1592 0.2982; neighbours 7 O at 2.25–2.72 Å
B ×4 at 0.4277 0.3281 0.3550; neighbours 4 O at 1.44–1.52 Å
B ×4 at 0.5016 0.8247 0.3821; neighbours 4 O at 1.42–1.55 Å
B ×4 at 0.2870 0.3623 0.3329; neighbours 4 O at 1.45–1.48 Å
O ×4 at 0.5175 0.8706 0.0272; neighbours 3 B at 1.52–1.55 Å
O ×4 at 0.4391 0.6401 0.4320; neighbours 2 B at 1.43 Å, 1 Bi at 2.58 Å
O ×4 at 0.8542 0.7606 0.4669; neighbours 2 B at 1.46–1.49 Å, 1 Bi at 2.28 Å
O ×4 at 0.2118 0.6902 0.8430; neighbours 1 B at 1.45 Å, 3 Bi at 2.25–2.58 Å
O ×4 at 0.5682 0.7350 0.5239; neighbours 2 B at 1.42–1.44 Å, 1 Bi at 2.72 Å
O ×4 at 0.7239 0.7496 0.5128; neighbours 2 B at 1.46 Å, 1 Bi at 2.33 Å
Volume 86.7 Å³ per formula unit, formation energy -549 kcal/mol

### Bi2B2O7
Space group P-1 (No. 2), 22 atoms in the conventional cell
Cell: a = 6.305 Å, b = 6.413 Å, c = 6.790 Å, α = 101.12 °, β = 92.36 °, γ = 91.62 °
Bi ×2 at 0.8418 0.7139 0.2750; neighbours 6 O at 2.00–2.11 Å
Bi ×2 at 0.4555 0.2312 0.2004; neighbours 7 O at 2.13–2.81 Å
B ×2 at 0.3506 0.7554 0.2413; neighbours 3 O at 1.36–1.39 Å
B ×2 at 0.9246 0.2192 0.3269; neighbours 3 O at 1.37 Å
O ×2 at 0.2237 0.3556 0.0216; neighbours 2 Bi at 2.00–2.13 Å
O ×2 at 0.1629 0.7233 0.3242; neighbours 1 B at 1.36 Å, 1 Bi at 2.04 Å
O ×2 at 0.7992 0.0350 0.2777; neighbours 1 B at 1.38 Å, 2 Bi at 2.08–2.62 Å
O ×2 at 0.8230 0.3865 0.2714; neighbours 1 B at 1.37 Å, 2 Bi at 2.09–2.49 Å
O ×2 at 0.3788 0.8747 0.0953; neighbours 1 B at 1.38 Å, 2 Bi at 2.29 Å
O ×2 at 0.5187 0.6714 0.3342; neighbours 1 B at 1.39 Å, 2 Bi at 2.11–2.81 Å
O ×2 at 0.1306 0.2271 0.4077; neighbours 1 B at 1.38 Å, 2 Bi at 2.11–2.54 Å
Volume 134.5 Å³ per formula unit, formation energy -426 kcal/mol

### BiB3O6
Space group P2_1/c (No. 14), 40 atoms in the conventional cell
Cell: a = 4.239 Å, b = 11.661 Å, c = 7.243 Å, β = 91.07 °
Bi ×4 at 0.6565 0.6147 0.8696; neighbours 6 O at 2.19–2.71 Å
B ×4 at 0.3011 0.0925 0.1324; neighbours 4 O at 1.43–1.53 Å
B ×4 at 0.8200 0.1611 0.2948; neighbours 4 O at 1.44–1.51 Å
B ×4 at 0.8116 0.1256 0.9357; neighbours 4 O at 1.43–1.50 Å
O ×4 at 0.8424 0.8426 0.7233; neighbours 2 B at 1.43 Å, 1 Bi at 2.71 Å
O ×4 at 0.8542 0.8839 0.0406; neighbours 2 B at 1.43 Å, 1 Bi at 2.54 Å
O ×4 at 0.7278 0.4217 0.9404; neighbours 1 B at 1.49 Å, 2 Bi at 2.19–2.33 Å
O ×4 at 0.2891 0.7771 0.1745; neighbours 2 B at 1.45 Å, 1 Bi at 2.44 Å
O ×4 at 0.6923 0.4697 0.3206; neighbours 2 B at 1.47 Å, 1 Bi at 2.23 Å
O ×4 at 0.6494 0.3740 0.6184; neighbours 3 B at 1.50–1.53 Å
Volume 89.5 Å³ per formula unit, formation energy -548 kcal/mol

### SrBBi
Space group R3m (No. 160), 9 atoms in the conventional cell
Cell: a = 3.917 Å, c = 16.197 Å
Sr ×3 at 0.3333 0.6667 0.7436; neighbours 3 B at 2.80 Å, 6 Bi at 3.52 Å, 6 Sr at 3.92 Å
Bi ×3 at 0.0000 0.0000 0.5772; neighbours 3 B at 2.49 Å, 6 Sr at 3.52 Å
B ×3 at 0.3333 0.6667 0.5123; neighbours 3 Bi at 2.49 Å, 3 Sr at 2.80 Å
Volume 71.7 Å³ per formula unit, formation energy 2 kcal/mol

### BBr3
Space group P6_3/m (No. 176), 8 atoms in the conventional cell
Cell: a = 6.370 Å, c = 6.765 Å
B ×2 at 0.3333 0.6667 0.2500; neighbours 3 Br at 1.89 Å
Br ×6 at 0.0447 0.3611 0.2500; neighbours 1 B at 1.89 Å
Volume 118.9 Å³ per formula unit, formation energy -56 kcal/mol
Same arrangement of atoms: BI3, BCl3

* * *

# AX4B4 (P4_2/nmc), formation energy in kcal/mol

A \ X  Co   Rh    Ir
Gd     -92  -118
Dy     -96  -120
Ho     -97  -120
Er          -120  -96
Tm     -97  -119  -95
Lu     -99  -118

* * *

# BM (P6_3mc), M = N, P, As and Bi

compound,a (Å),c (Å),volume per formula unit (Å³),formation energy from the elements (kcal/mol)
BN,2.539,4.198,11.7,-61
BP,3.184,5.281,23.2,-23
BAs,3.354,5.556,27.1,-7
BBi,3.832,6.300,40.1,36

* * *

# MB6 (Pm-3m), M = Ce, Pr, Eu, Gd, Tb, Dy, Ho, Tm and Yb

- CeB6: a 4.121 Å, M–B distance 3.03 Å, formation energy from the elements -90 kcal/mol
- PrB6: a 4.111 Å, M–B distance 3.02 Å, formation energy from the elements -88 kcal/mol
- EuB6: a 4.163 Å, M–B distance 3.06 Å, formation energy from the elements -82 kcal/mol
- GdB6: a 4.090 Å, M–B distance 3.00 Å, formation energy from the elements -74 kcal/mol
- TbB6: a 4.084 Å, M–B distance 3.00 Å, formation energy from the elements -71 kcal/mol
- DyB6: a 4.085 Å, M–B distance 3.00 Å, formation energy from the elements -69 kcal/mol
- HoB6: a 4.078 Å, M–B distance 3.00 Å, formation energy from the elements -66 kcal/mol
- TmB6: a 4.094 Å, M–B distance 3.01 Å, formation energy from the elements -63 kcal/mol
- YbB6: a 4.125 Å, M–B distance 3.03 Å, formation energy from the elements -70 kcal/mol